Polymorphs of Cu3Ga3Te4Se2 (computed, ±7 meV/atom)

A) Cc, 300.2 Å³ per formula unit, relative energy 0 meV/atom; a = 20.264 Å, b = 8.307 Å, c = 7.134 Å, β = 90.6 °
   Ga: 0 to 3 Se at 2.44–2.46 Å, 1 to 4 Te at 2.58–2.62 Å
   Cu: 1 to 2 Se at 2.41–2.44 Å, 2 to 3 Te at 2.55–2.60 Å
   Te: 2 Cu at 2.55–2.60 Å, 2 Ga at 2.58–2.62 Å
   Se: 2 Cu at 2.41–2.44 Å, 2 Ga at 2.44–2.46 Å

B) C2, 300.4 Å³ per formula unit, relative energy 0 meV/atom; a = 35.240 Å, b = 5.893 Å, c = 5.862 Å, β = 99.2 °
   Ga: 1 to 2 Se at 2.44–2.46 Å, 2 to 3 Te at 2.59–2.62 Å
   Cu: 1 to 2 Se at 2.41–2.45 Å, 2 to 3 Te at 2.56–2.58 Å
   Te: 2 Cu at 2.56–2.58 Å, 2 Ga at 2.59–2.62 Å
   Se: 2 Ga at 2.44–2.46 Å, 2 Cu at 2.41–2.45 Å

Bond lengths by coordination number

Ga–Te: neighbours 4; average length, median 2.63 Å; average length, middle 80% 2.60–2.64 Å; crystals 52; example Fe2AgGaTe4.

Polymorphs of KGaTe2

A) C2/c, 138.7 Å³ per formula unit, relative energy 0 meV/atom; a = 11.715 Å, b = 11.721 Å, c = 16.419 Å, β = 100.2 °
   K: 8 Te at 3.46–4.24 Å, 2 to 3 K at 4.14–4.57 Å
   Ga: 4 Te at 2.60–2.63 Å
   Te: 2 Ga at 2.60–2.63 Å, 4 K at 3.46–4.24 Å

B) I-42d, 138.6 Å³ per formula unit, relative energy 40 meV/atom; a = 7.815 Å, c = 9.076 Å
   K: 8 Te at 3.44–4.14 Å, 4 K at 4.52 Å
   Ga: 4 Te at 2.61 Å
   Te: 2 Ga at 2.61 Å, 4 K at 3.44–4.14 Å

Bond lengths by coordination number

| bond | neighbours | average length, median (Å) | average length, middle 80% (Å) | crystals | example |
| --- | --- | --- | --- | --- | --- |
| Ga(III)–Te | 4 | 2.63 | 2.61–2.64 | 16 | LiGaTe2 |

Crystal structure (±0.03 eV per atom)

CuGaTe2
Space group R-3m (No. 166), 12 atoms in the conventional cell
Cell: a = 3.970 Å, c = 19.392 Å
Ga ×3; neighbours 6 Te at 2.85 Å
Cu ×3; neighbours 6 Te at 2.76 Å
Te ×6; neighbours 3 Cu at 2.76 Å, 3 Ga at 2.85 Å
Volume 88.2 Å³ per formula unit, formation energy -0.75 eV per formula unit
Same arrangement of atoms: Y2AsS, LiGaO2, CaZrN2, SnPbTe2

Crystal structures (±5 kJ/mol per atom)

### NaGa6Sb7Te8Cl24
Space group P-1 (No. 2), 92 atoms in the conventional cell
Cell: a = 12.136 Å, b = 12.759 Å, c = 18.269 Å, α = 87.48 °, β = 89.37 °, γ = 74.05 °
Na ×2 at 0.8430 0.2512 0.2091
Ga ×2 at 0.7801 0.9931 0.3526
Ga ×2 at 0.6717 0.1327 0.0975
Ga ×2 at 0.7101 0.5480 0.1323
Ga ×2 at 0.8477 0.4031 0.4169
Ga ×2 at 0.3022 0.3081 0.3879
Ga ×2 at 0.7980 0.8204 0.9020
Sb ×2 at 0.2586 0.7403 0.2592
Sb ×2 at 0.2461 0.6795 0.0498
Sb ×2 at 0.2856 0.8066 0.4690
Sb ×2 at 0.9512 0.8148 0.1598
Sb ×2 at 0.5683 0.7002 0.3506
Sb ×2 at 0.3585 0.0037 0.2999
Sb ×2 at 0.1293 0.4989 0.2072
Te ×2 at 0.0334 0.6247 0.0767
Te ×2 at 0.3826 0.6145 0.3915
Te ×2 at 0.1624 0.9367 0.3482
Te ×2 at 0.1572 0.8753 0.1249
Te ×2 at 0.0336 0.6872 0.2889
Te ×2 at 0.3447 0.5363 0.1713
Te ×2 at 0.4761 0.8955 0.4281
Te ×2 at 0.4662 0.8155 0.2197
Cl ×2 at 0.7530 0.8366 0.3271
Cl ×2 at 0.6176 0.1143 0.3629
Cl ×2 at 0.8820 0.9799 0.4513
Cl ×2 at 0.8855 0.0341 0.2626
Cl ×2 at 0.6586 0.9830 0.1505
Cl ×2 at 0.5874 0.1691 0.9911
Cl ×2 at 0.6152 0.2714 0.1676
Cl ×2 at 0.8552 0.1262 0.0798
Cl ×2 at 0.8725 0.4216 0.1164
Cl ×2 at 0.5927 0.5477 0.0448
Cl ×2 at 0.7453 0.7049 0.1399
Cl ×2 at 0.6401 0.5100 0.2378
Cl ×2 at 0.9130 0.2957 0.5144
Cl ×2 at 0.9431 0.3245 0.3230
Cl ×2 at 0.6685 0.4022 0.4085
Cl ×2 at 0.8586 0.5680 0.4222
Cl ×2 at 0.3656 0.2864 0.2764
Cl ×2 at 0.2558 0.1632 0.4293
Cl ×2 at 0.1585 0.4539 0.3842
Cl ×2 at 0.4289 0.3358 0.4635
Cl ×2 at 0.8965 0.8311 0.8019
Cl ×2 at 0.7997 0.6515 0.9301
Cl ×2 at 0.6266 0.9218 0.8819
Cl ×2 at 0.8781 0.8793 0.9919
Volume 1358.7 Å³ per formula unit, formation energy −4447 kJ/mol

### Al2O3
Space group P1 (No. 1), 100 atoms in the conventional cell
Cell: a = 9.896 Å, b = 9.994 Å, c = 10.546 Å, α = 89.83 °, β = 84.79 °, γ = 88.35 °
Al: neighbours 4 to 6 O at 1.65–2.33 Å
O: neighbours 2 to 4 Al at 1.65–2.33 Å
Volume 51.9 Å³ per formula unit, formation energy −1575 kJ/mol

### Sr2EuFeO5
Space group Fmmm (No. 69), 72 atoms in the conventional cell
Cell: a = 9.416 Å, b = 9.473 Å, c = 11.221 Å
Sr ×8 at 0.7500 0.2500 0.7500
Sr ×8 at 0.6699 0.5000 0.0000
Eu ×8 at 0.0000 0.3230 0.0000
Fe ×8 at 0.5000 0.5000 0.7526
O ×16 at 0.8584 0.5000 0.8605
O ×16 at 0.0000 0.1541 0.8564
O ×8 at 0.7500 0.2500 0.0000
Volume 125.1 Å³ per formula unit, formation energy −2433 kJ/mol

### Na2VPO6
Space group Pna2_1 (No. 33), 40 atoms in the conventional cell
Cell: a = 11.337 Å, b = 4.818 Å, c = 8.921 Å
Na ×4 at 0.0816 0.5094 0.3284
Na ×4 at 0.1251 0.0290 0.6256
V ×4 at 0.1274 0.9575 0.9992
P ×4 at 0.2232 0.5690 0.8061
O ×4 at 0.9825 0.8304 0.4681
O ×4 at 0.0666 0.7363 0.1128
O ×4 at 0.0999 0.7136 0.8138
O ×4 at 0.2148 0.2273 0.4342
O ×4 at 0.2229 0.2580 0.8259
O ×4 at 0.2236 0.1496 0.1517
Volume 121.8 Å³ per formula unit, formation energy −2398 kJ/mol

### Fe3Rh
Space group Fm-3m (No. 225), 16 atoms in the conventional cell
Cell: a = 5.844 Å
Fe ×8 at 0.2500 0.2500 0.2500
Fe ×4 at 0.5000 0.5000 0.5000
Rh ×4 at 0.0000 0.0000 0.0000
Volume 49.9 Å³ per formula unit, formation energy −21 kJ/mol

### Li4Ti3Sn3V2O16
Space group P1 (No. 1), 28 atoms in the conventional cell
Cell: a = 6.040 Å, b = 6.048 Å, c = 9.720 Å, α = 89.36 °, β = 89.22 °, γ = 60.21 °
Li ×1 at 0.3237 0.3230 0.1089
Li ×1 at 0.0080 0.0198 0.0050
Li ×1 at 0.0123 0.9941 0.4998
Li ×1 at 0.6633 0.6670 0.6065
Ti ×1 at 0.1669 0.1731 0.7790
Ti ×1 at 0.8681 0.3212 0.2945
Ti ×1 at 0.3512 0.7863 0.2723
V ×1 at 0.3332 0.3345 0.5121
V ×1 at 0.6616 0.6664 0.0132
Sn ×1 at 0.6627 0.1707 0.7875
Sn ×1 at 0.1690 0.6663 0.7893
Sn ×1 at 0.8175 0.8411 0.2862
O ×1 at 0.6886 0.1657 0.3975
O ×1 at 0.4825 0.4854 0.6635
O ×1 at 0.3255 0.3291 0.9004
O ×1 at 0.0048 0.0060 0.6809
O ×1 at 0.0085 0.0033 0.1864
O ×1 at 0.1570 0.6858 0.3944
O ×1 at 0.4771 0.0360 0.6661
O ×1 at 0.0334 0.4811 0.6671
O ×1 at 0.8434 0.8483 0.9047
O ×1 at 0.1507 0.1718 0.3963
O ×1 at 0.9582 0.5137 0.1676
O ×1 at 0.5027 0.9625 0.1668
O ×1 at 0.6535 0.6560 0.3936
O ×1 at 0.8505 0.3206 0.8932
O ×1 at 0.5081 0.5114 0.1652
O ×1 at 0.3152 0.8568 0.8944
Volume 308.1 Å³ per formula unit, formation energy −6654 kJ/mol

### C
Space group P6_3/mmc (No. 194), 8 atoms in the conventional cell
Cell: a = 2.506 Å, c = 8.266 Å
C ×4 at 0.0000 0.0000 0.5930
C ×4 at 0.3333 0.6667 0.3444
Volume 5.6 Å³ per formula unit, formation energy 2 kJ/mol

### BaCoLu2O5
Space group Pnma (No. 62), 36 atoms in the conventional cell
Cell: a = 12.088 Å, b = 5.628 Å, c = 6.945 Å
Ba ×4 at 0.6001 0.2500 0.0793
Lu ×4 at 0.5743 0.7500 0.4015
Lu ×4 at 0.7083 0.2500 0.6221
Co ×4 at 0.6523 0.7500 0.8079
O ×4 at 0.1032 0.7500 0.4199
O ×8 at 0.7753 0.4991 0.8647
O ×8 at 0.5650 0.9986 0.6663
Volume 118.1 Å³ per formula unit, formation energy −2738 kJ/mol